## Solid-state reactions, energies at 0 K (calculated, from a machine-learned potential)

3 K2S + Y2Te3 ⟶ 3 K2Te + Y2S3   −3.16 ± 0.4 eV
2 CaCl2 + ZrBr4 ⟶ 2 CaBr2 + ZrCl4   −0.35 ± 0.08 eV